# Crystal structures of BaDySnNbO6 (computed, from a machine-learned potential, ±1.5 kcal/mol)

a) F-43m, 146.8 Å³ per formula unit, relative energy 27.8 kcal/mol; a = 8.373 Å
   Ba: 12 O at 2.96 Å
   Dy: 6 O at 2.21 Å
   Nb: 6 O at 1.98 Å
   O: 1 Nb at 1.98 Å, 1 Dy at 2.21 Å, 2 Ba at 2.96 Å
b) P1, 149.3 Å³ per formula unit, relative energy 1.2 kcal/mol; a = 8.392 Å, b = 8.433 Å, c = 8.442 Å, α = 88.6 °, β = 88.6 °, γ = 89.3 °
   Ba: 12 O at 2.68–3.43 Å
   Dy: 6 O at 2.19–2.37 Å
   Nb: 6 O at 1.87–2.18 Å
   Sn: 3 to 5 O at 2.13–2.85 Å
   O: 1 Nb at 1.87–2.18 Å, 1 Dy at 2.19–2.37 Å, 1 to 3 Ba at 2.68–3.43 Å, 0 to 2 Sn at 2.13–2.85 Å
c) Cc, 151.8 Å³ per formula unit, relative energy 0.0 kcal/mol; a = 8.462 Å, b = 8.448 Å, c = 8.495 Å, β = 90.5 °
   Ba: 12 O at 2.76–3.27 Å
   Dy: 6 O at 2.20–2.33 Å
   Nb: 6 O at 1.87–2.18 Å
   Sn: 3 O at 2.16–2.19 Å
   O: 1 Nb at 1.87–2.18 Å, 1 Dy at 2.20–2.33 Å, 2 Ba at 2.76–3.27 Å, 0 to 1 Sn at 2.16–2.19 Å


# Crystal structures of BaErMn2O5 (±1.4 kcal/mol)

a) P4/nmm, 116.2 Å³ per formula unit, energy above the lowest 0.0 kcal/mol; a = 5.528 Å, c = 7.606 Å
   Ba: 12 O at 2.76–3.12 Å
   Er: 8 O at 2.39 Å
   Mn: 5 O at 1.92–2.08 Å
   O: 2 Mn at 1.92–2.08 Å, 0 to 2 Er at 2.39 Å, 2 to 4 Ba at 2.76–3.12 Å
b) Pm, 122.0 Å³ per formula unit, energy above the lowest 37.6 kcal/mol; a = 3.389 Å, b = 4.136 Å, c = 8.836 Å, β = 99.9 °
   Ba: 9 O at 2.59–3.32 Å
   Er: 6 O at 2.17–2.35 Å
   Mn: 5 O at 1.87–2.25 Å
   O: 2 Mn at 1.87–2.25 Å, 0 to 4 Ba at 2.59–3.32 Å, 0 to 2 Er at 2.17–2.35 Å


# Crystal structures of BaEuBiSnO6 (±7 meV/atom)

1) P2/c, 148.9 Å³ per formula unit, relative energy 0 meV/atom; a = 8.388 Å, b = 8.362 Å, c = 11.911 Å, β = 134.5 °
   Ba: 10 O at 2.61–3.22 Å
   Eu: 6 to 8 O at 2.29–3.12 Å
   Sn: 6 O at 2.03–2.14 Å
   Bi: 6 O at 2.29–2.38 Å
   O: 1 Sn at 2.03–2.14 Å, 1 to 2 Eu at 2.29–3.12 Å, 1 Bi at 2.29–2.38 Å, 1 to 2 Ba at 2.61–3.22 Å
2) F-43m, 148.1 Å³ per formula unit, relative energy 166 meV/atom; a = 8.398 Å
   Ba: 12 O at 2.97 Å
   Eu: 12 O at 2.97 Å
   Sn: 6 O at 2.04 Å
   Bi: 6 O at 2.16 Å
   O: 1 Sn at 2.04 Å, 1 Bi at 2.16 Å, 2 Ba at 2.97 Å, 2 Eu at 2.97 Å


# Crystal structures of BaEuDySbO6 (±6 kJ/mol)

a) P4_2/nnm, 144.0 Å³ per formula unit, energy above the lowest 0.0 kJ/mol
   Ba: 12 O at 2.78–3.13 Å
   Eu: 8 O at 2.76 Å
   Eu: 12 O at 2.59–3.11 Å
   Dy: 6 O at 2.22 Å
   Sb: 6 O at 1.98 Å
   O: 1 Sb at 1.98 Å, 1 Dy at 2.22 Å, 1 Eu at 2.59 Å, 2 Ba at 2.97 Å
   O: 1 Sb at 1.98 Å, 1 Dy at 2.22 Å, 2 Eu at 2.76–3.11 Å, 2 Ba at 2.78–3.13 Å

b) F-43m, 145.0 Å³ per formula unit, energy above the lowest 13.5 kJ/mol
   Ba: 12 O at 2.95 Å
   Eu: 12 O at 2.95 Å
   Dy: 6 O at 2.20 Å
   Sb: 6 O at 1.97 Å
   O: 1 Sb at 1.97 Å, 1 Dy at 2.20 Å, 2 Ba at 2.95 Å, 2 Eu at 2.95 Å


# Crystal structures of BaEuInBiO6 (±1.5 kcal/mol)

A) F-43m, 144.8 Å³ per formula unit, relative energy 23.5 kcal/mol; a = 8.335 Å
   Ba: 12 O at 2.95 Å
   Eu: 12 O at 2.95 Å
   In: 6 O at 2.11 Å
   Bi: 6 O at 2.06 Å
   O: 1 Bi at 2.06 Å, 1 In at 2.11 Å, 2 Eu at 2.95 Å, 2 Ba at 2.95 Å
B) P-1, 147.5 Å³ per formula unit, relative energy 0.0 kcal/mol; a = 5.782 Å, b = 6.129 Å, c = 8.329 Å, α = 89.5 °, β = 89.2 °, γ = 89.7 °
   Ba: 10 O at 2.56–3.56 Å
   Eu: 8 O at 2.30–3.11 Å
   In: 6 O at 2.04–2.33 Å
   Bi: 6 O at 2.10–2.32 Å
   O: 1 Bi at 2.10–2.32 Å, 1 In at 2.04–2.33 Å, 1 to 2 Eu at 2.30–3.11 Å, 1 to 2 Ba at 2.56–3.56 Å


# Crystal structures of BaEuNbSbO6 (±6 kJ/mol)

A) F-43m, 148.7 Å³ per formula unit, energy above the lowest 112.4 kJ/mol; a = 8.409 Å
   Ba: 12 O at 2.98 Å
   Eu: 12 O at 2.98 Å
   Nb: 6 O at 1.98 Å
   Sb: 6 O at 2.23 Å
   O: 1 Nb at 1.98 Å, 1 Sb at 2.23 Å, 2 Eu at 2.98 Å, 2 Ba at 2.98 Å

B) P1, 152.1 Å³ per formula unit, energy above the lowest 5.2 kJ/mol; a = 5.935 Å, b = 6.192 Å, c = 8.289 Å, α = 87.3 °, β = 90.0 °, γ = 89.5 °
   Ba: 8 to 12 O at 2.56–3.60 Å
   Eu: 7 to 10 O at 2.41–3.28 Å
   Nb: 6 O at 1.85–2.20 Å
   Sb: 3 O at 1.97–2.00 Å
   O: 1 Nb at 1.85–2.20 Å, 1 to 2 Ba at 2.56–3.60 Å, 1 to 2 Eu at 2.41–3.28 Å, 0 to 1 Sb at 1.97–2.00 Å

C) P1, 154.7 Å³ per formula unit, energy above the lowest 0.0 kJ/mol; a = 8.399 Å, b = 8.554 Å, c = 8.633 Å, α = 87.4 °, β = 88.3 °, γ = 87.2 °
   Ba: 10 to 12 O at 2.66–3.62 Å
   Eu: 5 to 10 O at 2.46–3.30 Å
   Nb: 6 O at 1.85–2.21 Å
   Sb: 3 O at 1.95–2.05 Å
   O: 0 to 1 Sb at 1.95–2.05 Å, 1 Nb at 1.85–2.21 Å, 0 to 3 Eu at 2.46–3.30 Å, 0 to 3 Ba at 2.66–3.62 Å